## Relaxed crystal structure (computed, ±0.7 kcal/mol per atom)

CoLa2O4
Space group Cmce (No. 64), 28 atoms in the conventional cell
Cell: a = 5.420 Å, b = 12.554 Å, c = 5.628 Å
La ×8 at 0.5000 0.8626 0.4851; neighbours 9 O at 2.33–3.29 Å
Co ×4 at 0.0000 0.0000 0.5000; neighbours 6 O at 1.96–2.29 Å
O ×8 at 0.5000 0.6803 0.5610; neighbours 1 Co at 2.29 Å, 5 La at 2.33–3.29 Å
O ×8 at 0.7500 0.5158 0.2500; neighbours 2 Co at 1.96 Å, 4 La at 2.53–2.70 Å
Volume 95.7 Å³ per formula unit, formation energy -483 kcal/mol

* * *

## Relaxed crystal structure (±0.03 eV per atom)

CoLaPO
Space group P4/nmm (No. 129), 8 atoms in the conventional cell, origin choice 2
Cell: a = 3.952 Å, c = 8.351 Å
La ×2 at 0.2500 0.2500 0.8487; neighbours 4 O at 2.35 Å, 4 P at 3.34 Å, 4 Co at 3.52 Å
Co ×2 at 0.7500 0.2500 0.5000; neighbours 4 P at 2.26 Å, 4 Co at 2.79 Å, 4 La at 3.52 Å
P ×2 at 0.7500 0.7500 0.6307; neighbours 4 Co at 2.26 Å, 4 La at 3.34 Å
O ×2 at 0.2500 0.7500 0.0000; neighbours 4 La at 2.35 Å
Volume 65.2 Å³ per formula unit, formation energy -8.41 eV per formula unit